## Crystal structures of Li3W8O24 (calculated, machine-learned potential, ±20 kJ/mol)

1) P23, 406.6 Å³ per formula unit, relative energy 0.4 kJ/mol; a = 7.408 Å
   Li: 4 O at 2.11 Å
   W: 6 O at 1.85–1.99 Å
   O: 2 W at 1.85–1.99 Å, 0 to 1 Li at 2.11 Å
2) C2, 407.8 Å³ per formula unit, relative energy 0.0 kJ/mol; a = 10.462 Å, b = 7.445 Å, c = 10.472 Å, β = 90.4 °
   Li: 4 O at 2.09–2.14 Å
   W: 6 O at 1.79–2.06 Å
   O: 2 W at 1.79–2.06 Å, 0 to 1 Li at 2.09–2.14 Å
3) P222, 407.3 Å³ per formula unit, relative energy 2.0 kJ/mol; a = 7.378 Å, b = 7.424 Å, c = 7.436 Å
   Li: 4 O at 2.11 Å
   W: 6 O at 1.83–2.00 Å
   O: 2 W at 1.83–2.00 Å, 0 to 1 Li at 2.11 Å